MoO3 with oxides of the alkali metals (computed, ±0.2 eV)

element,reaction,reaction energy per formula unit formed (eV),change in volume (%)
K,K2O + 3 MoO3 ⟶ K2Mo3O10,-4.77,10.2
Rb,Rb2O + 3 MoO3 ⟶ Rb2Mo3O10,-5.15,12.9
Cs,Cs2O + 3 MoO3 ⟶ Cs2Mo3O10,-5.20,14.4

---

Cs2O with oxides of group 5 (±8 kJ/mol)

V: reaction V2O5 + Cs2O ⟶ 2 CsVO3; energy per formula unit of product -239 kJ/mol. Nb: reaction Nb2O5 + Cs2O ⟶ 2 CsNbO3; energy per formula unit of product -186 kJ/mol. Ta: reaction Ta2O5 + Cs2O ⟶ 2 CsTaO3; energy per formula unit of product -148 kJ/mol.